Relaxed crystal structures (calculated, ±5 kJ/mol per atom)

### ZrCo3B2
Space group R-3m (No. 166), 54 atoms in the conventional cell
Cell: a = 8.383 Å, c = 9.074 Å
Zr ×6 at 0.0000 0.0000 0.3300; neighbours 6 B at 2.63 Å, 12 Co at 2.73–3.01 Å, 2 Zr at 2.99–3.09 Å
Zr ×3 at 0.6667 0.3333 0.3333; neighbours 12 Co at 2.73–2.85 Å, 2 Zr at 2.99 Å, 6 B at 3.17 Å
Co ×18 at 0.1658 0.3316 0.5291; neighbours 4 B at 2.04 Å, 5 Co at 2.44–2.76 Å, 4 Zr at 2.73–3.01 Å
Co ×9 at 0.8333 0.6667 0.1667; neighbours 4 B at 2.21 Å, 6 Co at 2.44–2.76 Å, 4 Zr at 2.84–2.85 Å
B ×18 at 0.0448 0.3333 0.3333; neighbours 6 Co at 2.04–2.21 Å, 3 Zr at 2.63–3.17 Å
Volume 61.4 Å³ per formula unit, formation energy −315 kJ/mol
Same arrangement of atoms: HfCo3B2

---

### Cr2B
Space group I4/mcm (No. 140), 12 atoms in the conventional cell
Cell: a = 5.164 Å, c = 4.291 Å
Cr ×8 at 0.8334 0.6666 0.5000; neighbours 4 B at 2.20 Å, 11 Cr at 2.43–2.75 Å
B ×4 at 0.0000 0.0000 0.7500; neighbours 8 Cr at 2.20 Å
Volume 28.6 Å³ per formula unit, formation energy −94 kJ/mol
Same arrangement of atoms: Mo2B, Th2Ge, BeTa2, Fe2B

---

### CrB4
Space group Immm (No. 71), 10 atoms in the conventional cell
Cell: a = 2.854 Å, b = 4.757 Å, c = 5.470 Å
Cr ×2 at 0.5000 0.0000 0.5000; neighbours 12 B at 2.09–2.21 Å, 2 Cr at 2.85 Å
B ×8 at 0.5000 0.1952 0.8422; neighbours 4 B at 1.73–1.86 Å, 3 Cr at 2.09–2.21 Å
Volume 37.1 Å³ per formula unit, formation energy −117 kJ/mol

---

### Cr5B3
Space group I4/mcm (No. 140), 32 atoms in the conventional cell
Cell: a = 5.446 Å, c = 10.023 Å
Cr ×16 at 0.3285 0.8285 0.3540; neighbours 5 B at 2.17–2.27 Å, 11 Cr at 2.41–2.93 Å
Cr ×4 at 0.0000 0.0000 0.0000; neighbours 6 B at 2.18–2.51 Å, 8 Cr at 2.49 Å
B ×8 at 0.3830 0.8830 0.0000; neighbours 1 B at 1.80 Å, 8 Cr at 2.17–2.19 Å
B ×4 at 0.5000 0.5000 0.2500; neighbours 10 Cr at 2.27–2.51 Å
Volume 74.3 Å³ per formula unit, formation energy −287 kJ/mol
Same arrangement of atoms: Pr5Si3, Ca5Hg3, Ca5Sn3, Er5Tl3

---

### CrB2
Space group P6/mmm (No. 191), 3 atoms in the conventional cell
Cell: a = 2.958 Å, c = 3.066 Å
Cr ×1 at 0.0000 0.0000 0.0000; neighbours 12 B at 2.29 Å, 8 Cr at 2.96–3.07 Å
B ×2 at 0.6667 0.3333 0.5000; neighbours 3 B at 1.71 Å, 6 Cr at 2.29 Å
Volume 23.2 Å³ per formula unit, formation energy −96 kJ/mol
Same arrangement of atoms: CaGa2, CaSi2, PrGa2, FeB2

---

### CrB
Space group I4_1/amd (No. 141), 16 atoms in the conventional cell, origin choice 2
Cell: a = 2.931 Å, c = 15.711 Å
Cr ×8 at 0.5000 0.7500 0.0725; neighbours 7 B at 2.17–2.29 Å, 10 Cr at 2.65–2.93 Å
B ×8 at 0.5000 0.7500 0.2180; neighbours 2 B at 1.78 Å, 7 Cr at 2.17–2.29 Å
Volume 16.9 Å³ per formula unit, formation energy −92 kJ/mol
Same arrangement of atoms: ZrGa, FeB, WB, MoB